Crystal structures (calculated, from a machine-learned potential, ±0.07 eV per atom)

### Eu2ZrVO6
Space group Fm-3m (No. 225), 40 atoms in the conventional cell
Cell: a = 7.946 Å
Eu ×8 at 0.2500 0.2500 0.2500; neighbours 12 O at 2.81 Å
Zr ×4 at 0.5000 0.0000 0.5000; neighbours 6 O at 2.06 Å
V ×4 at 0.0000 0.0000 0.5000; neighbours 6 O at 1.92 Å
O ×24 at 0.2587 0.0000 0.0000; neighbours 1 V at 1.92 Å, 1 Zr at 2.06 Å, 4 Eu at 2.81 Å
Volume 125.4 Å³ per formula unit, formation energy -32.92 eV per formula unit

---

### U2N3
Space group Ia-3 (No. 206), 80 atoms in the conventional cell
Cell: a = 10.682 Å
U ×8 at 0.5000 0.5000 0.0000; neighbours 6 N at 2.28 Å
U ×24 at 0.7500 0.2258 0.0000; neighbours 6 N at 2.26–2.33 Å
N ×48 at 0.1025 0.1343 0.6299; neighbours 4 U at 2.26–2.33 Å
Volume 76.2 Å³ per formula unit, formation energy -7.58 eV per formula unit

---

### Er6W4Al43
Space group P6_3/mcm (No. 193), 106 atoms in the conventional cell
Cell: a = 10.932 Å, c = 17.562 Å
Er ×12 at 0.4680 0.0000 0.4042; neighbours 15 Al at 3.03–3.38 Å, 1 Er at 3.44 Å, 1 W at 3.46 Å
Al ×24 at 0.2368 0.3952 0.3376; neighbours 7 Al at 2.68–3.00 Å, 1 W at 2.72 Å, 2 Er at 3.03–3.28 Å
Al ×12 at 0.8390 0.0000 0.8864; neighbours 2 W at 2.66–2.68 Å, 7 Al at 2.71–2.93 Å, 1 Er at 3.37 Å
Al ×12 at 0.7444 0.0000 0.4698; neighbours 9 Al at 2.71–2.99 Å, 1 W at 2.84 Å, 2 Er at 3.21–3.23 Å
Al ×12 at 0.4478 0.5947 0.2500; neighbours 1 W at 2.67 Å, 7 Al at 2.72–2.82 Å, 2 Er at 3.05 Å
Al ×12 at 0.2470 0.4940 0.5000; neighbours 6 Al at 2.71–2.83 Å, 4 Er at 3.07–3.38 Å
Al ×8 at 0.3333 0.6667 0.3744; neighbours 9 Al at 2.68–2.82 Å, 3 Er at 3.22 Å
Al ×6 at 0.8519 0.0000 0.2500; neighbours 2 W at 2.56 Å, 10 Al at 2.81–2.93 Å
W ×6 at 0.2704 0.0000 0.2500; neighbours 10 Al at 2.56–2.72 Å, 2 Er at 3.46 Å
W ×2 at 0.0000 0.0000 0.5000; neighbours 12 Al at 2.66–2.84 Å
Volume 908.8 Å³ per formula unit, formation energy -15.54 eV per formula unit

---

### Mg2SiO4
Space group I4/mmm (No. 139), 14 atoms in the conventional cell
Cell: a = 3.441 Å, c = 10.601 Å
Mg ×4 at 0.0000 0.0000 0.6499; neighbours 9 O at 1.94–2.44 Å
Si ×2 at 0.0000 0.0000 0.0000; neighbours 6 O at 1.72–1.77 Å
O ×4 at 0.0000 0.0000 0.8328; neighbours 1 Si at 1.77 Å, 5 Mg at 1.94–2.44 Å
O ×4 at 0.0000 0.5000 0.0000; neighbours 2 Si at 1.72 Å, 4 Mg at 2.34 Å
Volume 62.8 Å³ per formula unit, formation energy -19.93 eV per formula unit

---

### Li3VCPO7
Space group P2_1/c (No. 14), 52 atoms in the conventional cell
Cell: a = 9.457 Å, b = 6.477 Å, c = 9.393 Å, β = 116.84 °
Li ×4 at 0.6106 0.7675 0.4355; neighbours 4 O at 1.89–2.27 Å
Li ×4 at 0.8031 0.5282 0.2902; neighbours 5 O at 1.90–2.45 Å
Li ×4 at 0.8712 0.2893 0.0760; neighbours 5 O at 1.98–2.24 Å
V ×4 at 0.7463 0.0235 0.2297; neighbours 6 O at 2.11–2.21 Å
P ×4 at 0.9095 0.7427 0.0646; neighbours 4 O at 1.52–1.55 Å
C ×4 at 0.5543 0.2564 0.3980; neighbours 3 O at 1.26–1.30 Å
O ×4 at 0.5742 0.2126 0.0414; neighbours 1 C at 1.29 Å, 1 Li at 1.89 Å, 1 V at 2.16 Å
O ×4 at 0.5870 0.7780 0.2187; neighbours 1 C at 1.30 Å, 2 Li at 1.95–2.45 Å, 1 V at 2.16 Å
O ×4 at 0.6691 0.2053 0.3715; neighbours 1 C at 1.26 Å, 1 Li at 2.01 Å, 1 V at 2.14 Å
O ×4 at 0.8212 0.9490 0.0481; neighbours 1 P at 1.55 Å, 1 V at 2.18 Å, 3 Li at 2.24–2.35 Å
O ×4 at 0.8103 0.5798 0.0942; neighbours 1 P at 1.52 Å, 3 Li at 1.90–2.06 Å
O ×4 at 0.9193 0.2582 0.3041; neighbours 1 P at 1.53 Å, 2 Li at 1.99–2.04 Å, 1 V at 2.11 Å
O ×4 at 0.9114 0.8013 0.4035; neighbours 1 P at 1.55 Å, 2 Li at 1.98–2.08 Å, 1 V at 2.21 Å
Volume 128.3 Å³ per formula unit, formation energy -30.04 eV per formula unit

---

### Li3Cu2S3O12
Space group P-1 (No. 2), 40 atoms in the conventional cell
Cell: a = 8.295 Å, b = 8.373 Å, c = 8.934 Å, α = 89.57 °, β = 62.47 °, γ = 62.11 °
Li ×2 at 0.4291 0.6671 0.8572; neighbours 4 O at 1.88–2.04 Å
Li ×2 at 0.2041 0.0802 0.1398; neighbours 4 O at 1.92–2.05 Å
Li ×2 at 0.9509 0.7059 0.1402; neighbours 4 O at 1.90–2.01 Å
Cu ×2 at 0.7009 0.1579 0.4480; neighbours 6 O at 1.94–2.42 Å
Cu ×2 at 0.3373 0.3382 0.9900; neighbours 5 O at 2.12–2.46 Å
S ×2 at 0.8095 0.4299 0.2434; neighbours 4 O at 1.43–1.50 Å
S ×2 at 0.7961 0.2486 0.7495; neighbours 4 O at 1.45–1.51 Å
S ×2 at 0.4787 0.9677 0.7481; neighbours 4 O at 1.44–1.50 Å
O ×2 at 0.2841 0.1318 0.8983; neighbours 1 S at 1.50 Å, 2 Li at 1.97–2.05 Å, 1 Cu at 2.22 Å
O ×2 at 0.2237 0.5909 0.9053; neighbours 1 S at 1.50 Å, 2 Li at 1.96–2.01 Å, 1 Cu at 2.17 Å
O ×2 at 0.6135 0.5713 0.3939; neighbours 1 S at 1.43 Å, 1 Cu at 2.25 Å
O ×2 at 0.8880 0.2413 0.2797; neighbours 1 S at 1.50 Å, 1 Li at 1.99 Å, 1 Cu at 2.00 Å
O ×2 at 0.6667 0.1962 0.9023; neighbours 1 S at 1.51 Å, 2 Li at 1.99–2.04 Å, 1 Cu at 2.12 Å
O ×2 at 0.4085 0.8457 0.7109; neighbours 1 S at 1.49 Å, 1 Li at 1.98 Å, 1 Cu at 2.01 Å
O ×2 at 0.8106 0.1743 0.5943; neighbours 1 S at 1.45 Å, 1 Cu at 1.94 Å
O ×2 at 0.9798 0.4702 0.1830; neighbours 1 S at 1.46 Å, 1 Li at 1.93 Å, 1 Cu at 2.29 Å
O ×2 at 0.6939 0.4521 0.7934; neighbours 1 S at 1.46 Å, 1 Li at 1.88 Å, 1 Cu at 2.46 Å
O ×2 at 0.5642 0.0326 0.5973; neighbours 1 S at 1.44 Å, 1 Cu at 1.97 Å
O ×2 at 0.0105 0.1584 0.7236; neighbours 1 S at 1.47 Å, 1 Li at 1.90 Å, 1 Cu at 2.42 Å
O ×2 at 0.6314 0.8612 0.8012; neighbours 1 S at 1.45 Å, 1 Li at 1.92 Å
Volume 234.4 Å³ per formula unit, formation energy -33.85 eV per formula unit

---

### Sc2H10S3O17
Space group P1 (No. 1), 64 atoms in the conventional cell
Cell: a = 5.391 Å, b = 11.041 Å, c = 12.068 Å, α = 97.23 °, β = 94.82 °, γ = 96.12 °
Sc: neighbours 6 to 7 O at 1.87–2.36 Å
H: neighbours 0 to 1 O at 0.96–1.00 Å, 0 to 1 H at 0.74 Å
S: neighbours 3 to 4 O at 1.42–1.69 Å
O: neighbours 0 to 1 H at 0.96–1.00 Å, 0 to 1 O at 1.20–1.45 Å, 0 to 1 S at 1.42–1.69 Å, 0 to 2 Sc at 1.87–2.36 Å
Volume 352.5 Å³ per formula unit, formation energy -43.43 eV per formula unit

---

### TmRhGe
Space group Pnma (No. 62), 12 atoms in the conventional cell
Cell: a = 6.787 Å, b = 4.230 Å, c = 7.455 Å
Tm ×4 at 0.5045 0.7500 0.8058; neighbours 6 Ge at 2.94–3.42 Å, 6 Rh at 2.95–3.27 Å, 6 Tm at 3.49–4.23 Å
Ge ×4 at 0.7876 0.7500 0.1078; neighbours 4 Rh at 2.51–2.59 Å, 6 Tm at 2.94–3.42 Å
Rh ×4 at 0.3440 0.2500 0.5656; neighbours 4 Ge at 2.51–2.59 Å, 6 Tm at 2.95–3.27 Å, 2 Rh at 3.15 Å
Volume 53.5 Å³ per formula unit, formation energy -3.17 eV per formula unit